Relaxed crystal structures (calculated, ±1.2 kcal/mol per atom)

LiLuTl2
Space group Fm-3m (No. 225), 16 atoms in the conventional cell
Cell: a = 7.138 Å
Li ×4 at 0.0000 0.5000 0.0000; neighbours 8 Tl at 3.09 Å, 6 Lu at 3.57 Å
Lu ×4 at 0.0000 0.5000 0.5000; neighbours 8 Tl at 3.09 Å, 6 Li at 3.57 Å
Tl ×8 at 0.7500 0.7500 0.7500; neighbours 4 Li at 3.09 Å, 4 Lu at 3.09 Å, 6 Tl at 3.57 Å
Volume 90.9 Å³ per formula unit, formation energy -35 kcal/mol

Li5Mg
Space group P-6m2 (No. 187), 6 atoms in the conventional cell
Cell: a = 3.089 Å, c = 15.159 Å
Li ×2 at 0.3333 0.6667 0.1683; neighbours 9 Li at 3.08 Å, 3 Mg at 3.11 Å
Li ×2 at 0.6667 0.3333 0.3339; neighbours 12 Li at 3.08 Å
Li ×1 at 0.3333 0.6667 0.5000; neighbours 12 Li at 3.09 Å
Mg ×1 at 0.6667 0.3333 0.0000; neighbours 6 Mg at 3.09 Å, 6 Li at 3.11 Å
Volume 125.3 Å³ per formula unit, formation energy -1 kcal/mol

LiMg15
Space group P-6m2 (No. 187), 16 atoms in the conventional cell
Cell: a = 6.345 Å, c = 10.305 Å
Li ×1 at 0.6667 0.3333 0.5000; neighbours 12 Mg at 3.14–3.17 Å
Mg ×1 at 0.6667 0.3333 0.0000; neighbours 12 Mg at 3.17 Å
Mg ×3 at 0.6669 0.8335 0.5000; neighbours 10 Mg at 3.15–3.17 Å, 2 Li at 3.17 Å
Mg ×3 at 0.6670 0.8335 0.0000; neighbours 12 Mg at 3.17 Å
Mg ×6 at 0.8325 0.6650 0.2518; neighbours 1 Li at 3.14 Å, 11 Mg at 3.15–3.19 Å
Mg ×2 at 0.3333 0.6667 0.2505; neighbours 12 Mg at 3.16 Å
Volume 359.2 Å³ per formula unit, formation energy -3 kcal/mol